## Li2CoCuO4 polymorphs (computed, ±5 kJ/mol)

a) Imma, 65.2 Å³ per formula unit, energy above the lowest 0.0 kJ/mol
   Li: 6 O at 2.05–2.12 Å
   Co: 6 O at 1.92 Å
   Cu: 6 O at 1.98 Å
   O: 1 to 2 Co at 1.92 Å, 1 to 2 Cu at 1.98 Å, 3 Li at 2.05–2.12 Å
b) Cm, 65.7 Å³ per formula unit, energy above the lowest 61.3 kJ/mol
   Li: 6 O at 1.99–2.25 Å
   Co: 6 O at 1.85–2.10 Å
   Cu: 6 O at 1.92–2.04 Å
   O: 1 to 2 Cu at 1.92–2.04 Å, 1 to 2 Co at 1.85–2.10 Å, 3 Li at 1.99–2.25 Å
c) C2, 67.6 Å³ per formula unit, energy above the lowest 45.7 kJ/mol
   Li: 6 O at 2.02–2.21 Å
   Co: 6 O at 1.84–2.24 Å
   Cu: 6 O at 1.82–2.33 Å
   O: 1 to 2 Cu at 1.82–2.33 Å, 1 to 2 Co at 1.84–2.24 Å, 3 Li at 2.02–2.21 Å
d) I-4m2, 65.3 Å³ per formula unit, energy above the lowest 61.5 kJ/mol
   Li: 6 O at 1.99–2.25 Å
   Co: 6 O at 1.88–1.99 Å
   Cu: 6 O at 1.93–2.00 Å
   O: 1 to 2 Cu at 1.93–2.00 Å, 3 Li at 1.99–2.25 Å, 1 to 2 Co at 1.88–1.99 Å

## Crystal structures (±0.03 eV/atom)

### Li4Co5CuO12
Space group C2/m (No. 12), 44 atoms in the conventional cell
Cell: a = 4.842 Å, b = 8.381 Å, c = 9.743 Å, β = 99.57 °
Li ×8 at 0.9131 0.3339 0.2425; neighbours 6 O at 2.07–2.14 Å
Co ×4 at 0.0000 0.1648 0.0000; neighbours 6 O at 1.88–1.90 Å
Co ×4 at 0.0000 0.6667 0.5000; neighbours 6 O at 1.88 Å
Co ×2 at 0.0000 0.5000 0.0000; neighbours 6 O at 1.87–1.90 Å
Cu ×2 at 0.5000 0.5000 0.5000; neighbours 6 O at 1.98 Å
O ×8 at 0.8606 0.1752 0.6068; neighbours 2 Co at 1.88 Å, 1 Cu at 1.98 Å, 2 Li at 2.14 Å
O ×8 at 0.8019 0.3305 0.8976; neighbours 3 Co at 1.88–1.90 Å, 2 Li at 2.09 Å
O ×4 at 0.7074 0.5000 0.1041; neighbours 3 Co at 1.87–1.90 Å, 2 Li at 2.07 Å
O ×4 at 0.8859 0.5000 0.6068; neighbours 2 Co at 1.88 Å, 1 Cu at 1.98 Å, 2 Li at 2.14 Å
Volume 194.9 Å³ per formula unit, formation energy -1.433 eV/atom

### Li3CoCu4O8
Space group P-1 (No. 2), 16 atoms in the conventional cell
Cell: a = 5.526 Å, b = 5.615 Å, c = 5.968 Å, α = 117.31 °, β = 116.32 °, γ = 91.21 °
Li ×1 at 0.0000 0.5000 0.5000; neighbours 6 O at 2.04–2.14 Å
Li ×1 at 0.5000 0.0000 0.0000; neighbours 4 O at 1.99–2.09 Å
Li ×1 at 0.0000 0.0000 0.5000; neighbours 6 O at 2.03–2.19 Å
Co ×1 at 0.0000 0.5000 0.0000; neighbours 6 O at 1.92 Å
Cu ×1 at 0.5000 0.5000 0.0000; neighbours 4 O at 1.85–1.87 Å
Cu ×1 at 0.0000 0.0000 0.0000; neighbours 6 O at 1.92–2.14 Å
Cu ×1 at 0.5000 0.5000 0.5000; neighbours 4 O at 1.85 Å
Cu ×1 at 0.5000 0.0000 0.5000; neighbours 6 O at 1.95–2.43 Å
O ×2 at 0.7621 0.3058 0.5818; neighbours 2 Cu at 1.86–1.95 Å, 1 Co at 1.92 Å, 2 Li at 2.04–2.19 Å
O ×2 at 0.2478 0.7116 0.9673; neighbours 3 Cu at 1.85–2.43 Å, 1 Co at 1.92 Å, 2 Li at 1.99–2.14 Å
O ×2 at 0.2249 0.2440 0.9437; neighbours 2 Cu at 1.87–2.06 Å, 1 Co at 1.93 Å, 2 Li at 2.03–2.09 Å
O ×2 at 0.7621 0.7813 0.5804; neighbours 3 Cu at 1.85–1.96 Å, 2 Li at 2.10–2.12 Å
Volume 141.5 Å³ per formula unit, formation energy -1.235 eV/atom

### LiCoCuO4
Space group P2/m (No. 10), 7 atoms in the conventional cell
Cell: a = 4.890 Å, b = 2.820 Å, c = 5.145 Å, β = 112.34 °
Li ×1 at 0.0000 0.5000 0.5000; neighbours 6 O at 2.08–2.31 Å
Co ×1 at 0.5000 0.5000 0.0000; neighbours 6 O at 1.87–1.90 Å
Cu ×1 at 0.0000 0.0000 0.0000; neighbours 6 O at 1.90–1.99 Å
O ×2 at 0.2606 0.0000 0.7826; neighbours 2 Co at 1.90 Å, 1 Cu at 1.99 Å, 2 Li at 2.08 Å
O ×2 at 0.7479 0.5000 0.7983; neighbours 1 Co at 1.87 Å, 2 Cu at 1.90 Å, 1 Li at 2.31 Å
Volume 65.6 Å³ per formula unit, formation energy -1.059 eV/atom

### Li5Co2Cu2P4O16
Space group P1 (No. 1), 29 atoms in the conventional cell
Cell: a = 4.748 Å, b = 6.070 Å, c = 10.165 Å, α = 87.45 °, β = 87.11 °, γ = 88.36 °
Li ×1 at 0.0226 0.4837 0.0067; neighbours 6 O at 2.04–2.42 Å
Li ×1 at 0.1100 0.9787 0.1377; neighbours 4 O at 1.87–1.95 Å
Li ×1 at 0.4782 0.0230 0.4757; neighbours 5 O at 1.95–2.32 Å
Li ×1 at 0.5130 0.4874 0.4965; neighbours 6 O at 1.98–2.43 Å
Li ×1 at 0.9047 0.0253 0.8872; neighbours 4 O at 1.83–1.96 Å
Co ×1 at 0.5417 0.7250 0.2195; neighbours 6 O at 2.04–2.24 Å
Co ×1 at 0.4648 0.2723 0.7839; neighbours 6 O at 2.06–2.21 Å
Cu ×1 at 0.0355 0.2903 0.2958; neighbours 5 O at 2.04–2.31 Å
Cu ×1 at 0.9211 0.7400 0.7059; neighbours 5 O at 1.94–2.35 Å
P ×1 at 0.5959 0.2418 0.0896; neighbours 4 O at 1.52–1.55 Å
P ×1 at 0.0856 0.7532 0.4052; neighbours 4 O at 1.52–1.55 Å
P ×1 at 0.9239 0.2465 0.6047; neighbours 4 O at 1.52–1.56 Å
P ×1 at 0.4027 0.7567 0.9037; neighbours 4 O at 1.54 Å
O ×1 at 0.2999 0.7354 0.0501; neighbours 1 P at 1.54 Å, 2 Li at 1.94–2.12 Å, 1 Co at 2.11 Å
O ×1 at 0.2759 0.2499 0.0943; neighbours 1 P at 1.52 Å, 2 Li at 1.87–2.04 Å, 1 Cu at 2.31 Å
O ×1 at 0.7150 0.0182 0.1444; neighbours 1 P at 1.55 Å, 1 Li at 1.88 Å, 1 Co at 2.08 Å
O ×1 at 0.7216 0.4316 0.1632; neighbours 1 P at 1.55 Å, 1 Co at 2.04 Å, 1 Li at 2.10 Å, 1 Cu at 2.19 Å
O ×1 at 0.2544 0.5513 0.3522; neighbours 1 P at 1.55 Å, 1 Li at 1.98 Å, 1 Cu at 2.04 Å, 1 Co at 2.14 Å
O ×1 at 0.2194 0.9448 0.3203; neighbours 1 P at 1.55 Å, 2 Li at 1.95–2.13 Å, 1 Co at 2.24 Å, 1 Cu at 2.26 Å
O ×1 at 0.7674 0.7387 0.3959; neighbours 1 P at 1.52 Å, 1 Co at 2.14 Å, 2 Li at 2.16–2.32 Å
O ×1 at 0.7989 0.2180 0.4719; neighbours 1 P at 1.52 Å, 2 Li at 1.95–2.11 Å, 1 Cu at 2.10 Å
O ×1 at 0.1684 0.7777 0.5488; neighbours 1 P at 1.54 Å, 1 Cu at 1.94 Å, 2 Li at 2.20–2.43 Å
O ×1 at 0.2436 0.2605 0.6024; neighbours 1 P at 1.52 Å, 2 Li at 2.13–2.21 Å, 1 Co at 2.17 Å
O ×1 at 0.8119 0.0606 0.7020; neighbours 1 P at 1.55 Å, 1 Li at 1.96 Å, 1 Cu at 2.00 Å, 1 Co at 2.21 Å
O ×1 at 0.7704 0.4552 0.6620; neighbours 1 P at 1.56 Å, 1 Cu at 1.97 Å, 1 Li at 2.13 Å, 1 Co at 2.16 Å
O ×1 at 0.2689 0.5669 0.8339; neighbours 1 P at 1.55 Å, 1 Co at 2.06 Å, 1 Li at 2.11 Å, 1 Cu at 2.35 Å
O ×1 at 0.2875 0.9774 0.8460; neighbours 1 P at 1.54 Å, 1 Li at 1.86 Å, 1 Co at 2.06 Å
O ×1 at 0.7263 0.7445 0.8854; neighbours 1 P at 1.54 Å, 2 Li at 1.93–2.42 Å, 1 Cu at 2.00 Å
O ×1 at 0.7153 0.2722 0.9455; neighbours 1 P at 1.55 Å, 2 Li at 1.83–2.11 Å, 1 Co at 2.08 Å
Volume 292.2 Å³ per formula unit, formation energy -2.224 eV/atom